## Crystal structures (calculated, ±5 kJ/mol per atom)

Li2FeS2
Space group P2_1/c (No. 14), 40 atoms in the conventional cell
Cell: a = 8.899 Å, b = 6.036 Å, c = 15.516 Å, β = 121.63 °
Li ×4; neighbours 4 S at 2.36–2.53 Å
Li ×4; neighbours 4 S at 2.42–2.77 Å
Li ×4; neighbours 3 S at 2.37–2.54 Å
Li ×4; neighbours 4 S at 2.34–2.50 Å
Fe ×4; neighbours 4 S at 2.29–2.38 Å, 1 Fe at 2.47 Å
Fe ×4; neighbours 4 S at 2.32–2.35 Å
S ×4; neighbours 2 Fe at 2.32–2.35 Å, 4 Li at 2.43–2.54 Å
S ×4; neighbours 1 Fe at 2.29 Å, 5 Li at 2.34–2.46 Å
S ×4; neighbours 3 Fe at 2.33–2.38 Å, 2 Li at 2.37–2.47 Å
S ×4; neighbours 2 Fe at 2.34 Å, 4 Li at 2.41–2.77 Å
Volume 88.7 Å³ per formula unit, formation energy -513 kJ/mol

CsHF2
Space group I4/mcm (No. 140), 16 atoms in the conventional cell
Cell: a = 6.069 Å, c = 7.714 Å
Cs ×4; neighbours 8 F at 3.06 Å
H ×4
F ×8; neighbours 4 Cs at 3.06 Å
Volume 71.0 Å³ per formula unit, formation energy -936 kJ/mol
Same arrangement of atoms: KHF2, RbHF2

* * *

### V3H4NO7
Space group C2/m (No. 12), 60 atoms in the conventional cell
Cell: a = 16.243 Å, b = 3.753 Å, c = 12.184 Å, β = 127.86 °
V ×4 at 0.2089 0.5000 0.5530; neighbours 6 O at 1.67–2.21 Å
V ×4 at 0.9443 0.5000 0.3315; neighbours 6 O at 1.61–2.44 Å
V ×4 at 0.9423 0.0000 0.7230; neighbours 6 O at 1.63–2.27 Å
H ×4 at 0.3226 0.0000 0.8272; neighbours 1 N at 1.02 Å
H ×8 at 0.3741 0.7822 0.9769; neighbours 1 N at 1.03 Å
H ×4 at 0.2597 0.0000 0.8951; neighbours 1 N at 1.02 Å
N ×4 at 0.3312 0.0000 0.9173; neighbours 4 H at 1.02 Å
O ×4 at 0.3143 0.5000 0.7199; neighbours 2 V at 1.67–2.06 Å
O ×4 at 0.0708 0.5000 0.3311; neighbours 4 V at 1.96–2.21 Å
O ×4 at 0.8006 0.0000 0.4958; neighbours 4 V at 1.95–2.27 Å
O ×4 at 0.1017 0.5000 0.5728; neighbours 3 V at 1.73–2.44 Å
O ×4 at 0.0227 0.0000 0.6551; neighbours 3 V at 1.93 Å
O ×4 at 0.8409 0.5000 0.1713; neighbours 1 V at 1.61 Å
O ×4 at 0.0280 0.0000 0.8922; neighbours 1 V at 1.63 Å
Volume 146.6 Å³ per formula unit, formation energy -2570 kJ/mol

### MgCd2
Space group R32 (No. 155), 18 atoms in the conventional cell
Cell: a = 5.360 Å, c = 15.122 Å
Mg ×6 at 0.0000 0.0000 0.1674; neighbours 9 Cd at 3.08 Å, 3 Mg at 3.09 Å
Cd ×9 at 0.3343 0.0010 0.3333; neighbours 4 Mg at 3.08 Å, 8 Cd at 3.09 Å
Cd ×3 at 0.3333 0.6667 0.1667; neighbours 6 Cd at 3.09 Å, 6 Mg at 3.09 Å
Volume 62.7 Å³ per formula unit, formation energy -11 kJ/mol

### CaFe2O4
Space group Cm (No. 8), 84 atoms in the conventional cell
Cell: a = 10.702 Å, b = 6.158 Å, c = 15.287 Å, β = 90.64 °
Ca ×2 at 0.1685 0.0000 0.0450; neighbours 4 O at 2.14–2.23 Å
Ca ×2 at 0.4928 0.0000 0.3791; neighbours 4 O at 2.16–2.19 Å
Ca ×2 at 0.3342 0.5000 0.3368; neighbours 6 O at 2.26–2.32 Å
Ca ×2 at 0.3300 0.5000 0.7200; neighbours 4 O at 2.14–2.18 Å
Ca ×2 at 0.0010 0.5000 0.9956; neighbours 6 O at 2.22–2.32 Å
Ca ×2 at 0.4970 0.0000 0.6223; neighbours 4 O at 2.18–2.29 Å
Fe ×4 at 0.4220 0.7574 0.1653; neighbours 6 O at 1.95–2.22 Å
Fe ×2 at 0.1634 0.5000 0.1657; neighbours 6 O at 1.95–2.24 Å
Fe ×4 at 0.2440 0.2486 0.5002; neighbours 6 O at 1.95–2.18 Å
Fe ×2 at 0.4802 0.5000 0.5135; neighbours 5 O at 1.93–2.00 Å
Fe ×2 at 0.1653 0.0000 0.6625; neighbours 6 O at 1.97–2.05 Å
Fe ×2 at 0.1709 0.0000 0.2826; neighbours 4 O at 1.92–1.94 Å
Fe ×4 at 0.0841 0.7579 0.8293; neighbours 6 O at 1.99–2.14 Å
Fe ×2 at 0.3266 0.0000 0.8300; neighbours 6 O at 1.99–2.13 Å
Fe ×2 at 0.3332 0.5000 0.9537; neighbours 4 O at 1.91–1.98 Å
O ×4 at 0.0756 0.7225 0.0984; neighbours 2 Fe at 1.95 Å, 2 Ca at 2.14–2.23 Å
O ×2 at 0.0039 0.5000 0.2359; neighbours 3 Fe at 2.03 Å, 1 Ca at 2.19 Å
O ×2 at 0.3548 0.0000 0.0978; neighbours 2 Fe at 1.95 Å, 2 Ca at 2.14–2.22 Å
O ×4 at 0.4062 0.7261 0.4424; neighbours 2 Fe at 1.93–1.96 Å, 2 Ca at 2.16–2.26 Å
O ×4 at 0.2556 0.7459 0.2372; neighbours 3 Fe at 1.94–2.11 Å, 1 Ca at 2.30 Å
O ×2 at 0.3236 0.5000 0.5774; neighbours 3 Fe at 1.95–2.12 Å, 1 Ca at 2.18 Å
O ×2 at 0.4992 0.5000 0.2395; neighbours 3 Fe at 1.94–2.11 Å, 1 Ca at 2.32 Å
O ×2 at 0.3352 0.5000 0.0832; neighbours 4 Fe at 1.98–2.24 Å
O ×2 at 0.1781 0.5000 0.4370; neighbours 2 Fe at 1.95 Å, 2 Ca at 2.16–2.28 Å
O ×4 at 0.2333 0.2084 0.7540; neighbours 3 Fe at 1.99–2.03 Å, 1 Ca at 2.14 Å
O ×4 at 0.0925 0.2094 0.5768; neighbours 3 Fe at 1.99–2.03 Å, 1 Ca at 2.18 Å
O ×2 at 0.3027 0.0000 0.5777; neighbours 3 Fe at 1.97–2.03 Å, 1 Ca at 2.18 Å
O ×2 at 0.1655 0.0000 0.8991; neighbours 3 Fe at 2.03 Å, 1 Ca at 2.23 Å
O ×2 at 0.1813 0.0000 0.4083; neighbours 3 Fe at 1.92–2.18 Å
O ×2 at 0.0254 0.0000 0.7528; neighbours 3 Fe at 1.99–2.05 Å, 1 Ca at 2.15 Å
O ×4 at 0.4140 0.2554 0.9017; neighbours 3 Fe at 1.91–2.14 Å, 1 Ca at 2.32 Å
O ×2 at 0.1696 0.5000 0.9019; neighbours 3 Fe at 1.91–2.14 Å, 1 Ca at 2.32 Å
O ×2 at 0.4973 0.0000 0.7719; neighbours 3 Fe at 2.03 Å, 1 Ca at 2.29 Å
Volume 83.9 Å³ per formula unit, formation energy -1430 kJ/mol

### Li4Cr3Fe3Sb2O16
Space group Cm (No. 8), 56 atoms in the conventional cell
Cell: a = 10.148 Å, b = 5.856 Å, c = 9.523 Å, β = 90.46 °
Li ×2 at 0.8321 0.5000 0.9095; neighbours 4 O at 1.94–1.98 Å
Li ×2 at 0.5014 0.5000 0.9971; neighbours 4 O at 1.76–1.99 Å
Li ×2 at 0.5012 0.5000 0.4968; neighbours 4 O at 1.77–1.98 Å
Li ×2 at 0.6652 0.0000 0.4116; neighbours 4 O at 1.93–1.96 Å
Cr ×2 at 0.6719 0.5000 0.2208; neighbours 6 O at 1.93–2.04 Å
Cr ×4 at 0.5858 0.7562 0.7208; neighbours 6 O at 1.94–2.04 Å
Fe ×4 at 0.9154 0.2556 0.2210; neighbours 6 O at 1.93–2.06 Å
Fe ×2 at 0.8303 0.0000 0.7207; neighbours 6 O at 1.93–2.06 Å
Sb ×2 at 0.8328 0.5000 0.4957; neighbours 6 O at 1.97–2.02 Å
Sb ×2 at 0.6664 0.0000 0.9941; neighbours 6 O at 1.96–2.03 Å
O ×4 at 0.9176 0.2508 0.6026; neighbours 1 Sb at 1.97 Å, 1 Li at 1.98 Å, 1 Cr at 2.04 Å, 1 Fe at 2.06 Å
O ×2 at 0.9810 0.5000 0.3563; neighbours 1 Li at 1.94 Å, 1 Sb at 2.01 Å, 2 Fe at 2.03 Å
O ×2 at 0.8338 0.5000 0.1129; neighbours 1 Li at 1.94 Å, 2 Fe at 1.94 Å, 1 Cr at 1.95 Å
O ×2 at 0.5018 0.5000 0.3107; neighbours 1 Li at 1.77 Å, 2 Fe at 1.93 Å, 1 Cr at 1.93 Å
O ×2 at 0.5014 0.5000 0.8118; neighbours 1 Li at 1.76 Å, 1 Fe at 1.93 Å, 2 Cr at 1.94 Å
O ×4 at 0.7565 0.2794 0.3531; neighbours 1 Li at 1.96 Å, 1 Cr at 1.99 Å, 1 Sb at 2.02 Å, 1 Fe at 2.06 Å
O ×2 at 0.6663 0.5000 0.6045; neighbours 1 Li at 1.96 Å, 1 Sb at 1.99 Å, 2 Cr at 2.04 Å
O ×2 at 0.8325 0.0000 0.1011; neighbours 1 Sb at 1.96 Å, 1 Li at 1.99 Å, 2 Fe at 2.06 Å
O ×4 at 0.7383 0.7755 0.8527; neighbours 1 Li at 1.95 Å, 1 Cr at 1.99 Å, 1 Sb at 2.02 Å, 1 Fe at 2.05 Å
O ×4 at 0.5849 0.7499 0.1025; neighbours 1 Li at 1.96 Å, 1 Sb at 1.98 Å, 1 Cr at 2.04 Å, 1 Fe at 2.06 Å
O ×2 at 0.6668 0.0000 0.6139; neighbours 1 Li at 1.93 Å, 1 Fe at 1.94 Å, 2 Cr at 1.94 Å
O ×2 at 0.5182 0.0000 0.8491; neighbours 1 Li at 1.98 Å, 2 Cr at 2.00 Å, 1 Sb at 2.03 Å
Volume 282.9 Å³ per formula unit, formation energy -5578 kJ/mol

### BaCaSn
Space group Pnma (No. 62), 12 atoms in the conventional cell
Cell: a = 8.796 Å, b = 5.251 Å, c = 9.664 Å
Ba ×4 at 0.5208 0.2500 0.6807; neighbours 5 Sn at 3.58–3.78 Å, 6 Ca at 3.84–4.11 Å, 6 Ba at 4.39–5.25 Å
Ca ×4 at 0.3559 0.7500 0.9293; neighbours 4 Sn at 3.23–3.29 Å, 6 Ba at 3.84–4.11 Å, 2 Ca at 3.90 Å
Sn ×4 at 0.7739 0.2500 0.3905; neighbours 4 Ca at 3.23–3.29 Å, 5 Ba at 3.58–3.78 Å
Volume 111.6 Å³ per formula unit, formation energy -228 kJ/mol

### InTaO4
Space group P2/c (No. 13), 12 atoms in the conventional cell
Cell: a = 4.815 Å, b = 5.770 Å, c = 5.144 Å, β = 91.27 °
Ta ×2 at 0.5000 0.1742 0.7500; neighbours 6 O at 1.89–2.12 Å
In ×2 at 0.0000 0.6781 0.7500; neighbours 6 O at 2.11–2.22 Å
O ×4 at 0.7602 0.3811 0.9014; neighbours 1 Ta at 1.89 Å, 2 In at 2.14–2.22 Å
O ×4 at 0.7155 0.8974 0.9363; neighbours 2 Ta at 1.98–2.12 Å, 1 In at 2.11 Å
Volume 71.4 Å³ per formula unit, formation energy -1538 kJ/mol

### Fe12O13
Space group P1 (No. 1), 25 atoms in the conventional cell
Cell: a = 6.708 Å, b = 6.724 Å, c = 6.739 Å, α = 107.71 °, β = 107.39 °, γ = 106.28 °
Fe ×1 at 0.7165 0.0707 0.2258; neighbours 6 O at 2.01–2.23 Å
Fe ×1 at 0.0715 0.2346 0.7094; neighbours 6 O at 2.05–2.18 Å
Fe ×1 at 0.5414 0.6217 0.8486; neighbours 6 O at 2.08–2.23 Å
Fe ×1 at 0.8502 0.5417 0.6301; neighbours 6 O at 2.03–2.27 Å
Fe ×1 at 0.3746 0.1568 0.4597; neighbours 6 O at 2.03–2.26 Å
Fe ×1 at 0.7760 0.2879 0.9320; neighbours 6 O at 2.05–2.21 Å
Fe ×1 at 0.2325 0.7195 0.0739; neighbours 6 O at 2.06–2.19 Å
Fe ×1 at 0.1469 0.4599 0.3774; neighbours 6 O at 2.09–2.18 Å
Fe ×1 at 0.6211 0.8475 0.5409; neighbours 6 O at 2.01–2.07 Å
Fe ×1 at 0.9272 0.7682 0.2864; neighbours 6 O at 2.02–2.22 Å
Fe ×1 at 0.4577 0.3738 0.1515; neighbours 6 O at 1.99–2.12 Å
Fe ×1 at 0.2803 0.9234 0.7627; neighbours 6 O at 2.05–2.20 Å
O ×1 at 0.0479 0.1281 0.3758; neighbours 5 Fe at 2.01–2.14 Å
O ×1 at 0.3807 0.0546 0.1257; neighbours 5 Fe at 2.00–2.16 Å
O ×1 at 0.1924 0.5761 0.7203; neighbours 6 Fe at 2.09–2.18 Å
O ×1 at 0.7101 0.1698 0.5707; neighbours 6 Fe at 2.01–2.27 Å
O ×1 at 0.1439 0.3753 0.0517; neighbours 5 Fe at 2.01–2.19 Å
O ×1 at 0.8716 0.6174 0.9539; neighbours 5 Fe at 2.02–2.13 Å
O ×1 at 0.5739 0.7213 0.2037; neighbours 6 Fe at 2.06–2.21 Å
O ×1 at 0.4301 0.2866 0.8309; neighbours 6 Fe at 1.99–2.26 Å
O ×1 at 0.7937 0.4225 0.2764; neighbours 6 Fe at 2.04–2.22 Å
O ×1 at 0.2848 0.8119 0.4257; neighbours 6 Fe at 2.07–2.19 Å
O ×1 at 0.6271 0.9480 0.8568; neighbours 5 Fe at 2.01–2.19 Å
O ×1 at 0.9445 0.8729 0.6228; neighbours 5 Fe at 2.01–2.16 Å
O ×1 at 0.5035 0.5098 0.4873; neighbours 6 Fe at 2.05–2.23 Å
Volume 252.2 Å³ per formula unit, formation energy -3432 kJ/mol

### LiTmSn2
Space group Cmcm (No. 63), 16 atoms in the conventional cell
Cell: a = 4.313 Å, b = 18.878 Å, c = 4.368 Å
Li ×4 at 0.5000 0.8270 0.2500; neighbours 5 Sn at 2.42–2.61 Å, 4 Tm at 3.30 Å
Tm ×4 at 0.5000 0.6083 0.2500; neighbours 10 Sn at 3.29–3.61 Å, 4 Li at 3.30 Å, 6 Tm at 4.31–4.63 Å
Sn ×4 at 0.5000 0.9551 0.2500; neighbours 1 Li at 2.42 Å, 2 Sn at 2.76 Å, 6 Tm at 3.29–3.61 Å
Sn ×4 at 0.0000 0.7489 0.2500; neighbours 4 Li at 2.61 Å, 4 Sn at 3.07 Å, 4 Tm at 3.42–3.47 Å
Volume 88.9 Å³ per formula unit, formation energy -185 kJ/mol